# Mixtures of solids and their lowest-energy products at 0 K (computed)

3 SnBr4 + 4 Al ⟶ 3 Sn + 4 AlBr3
Formation energies (kcal/mol): SnBr4 -89; Al 0; Sn 0; AlBr3 -119.
ΔE = 3×(0) + 4×(-119) − 3×(-89) − 4×(0) = -209 ± 9 kcal/mol

2 ErF3 + 3 Ba ⟶ 2 Er + 3 BaF2
Formation energies (kcal/mol): ErF3 -408; Ba 0; Er 0; BaF2 -290.
ΔE = 2×(0) + 3×(-290) − 2×(-408) − 3×(0) = -54 ± 5 kcal/mol

BCl3 + SnCl2: no products of lower energy found

PtS2 + Cr2S3: no products of lower energy found

6 HCl + 2 Ti ⟶ 3 H2 + 2 TiCl3
Formation energies (kcal/mol): HCl -28.6; Ti 0.0; H2 0.0; TiCl3 -172.6.
ΔE = 3×(0.0) + 2×(-172.6) − 6×(-28.6) − 2×(0.0) ≈ -174 ± 17 kcal/mol

AsCl3 + RuCl3: no products of lower energy found

SmF3 + Rh: no products of lower energy found

UTe3 + Cs2Te ⟶ 2 CsTe + UTe2
Formation energies (kJ/mol): UTe3 -327; Cs2Te -355; CsTe -210; UTe2 -311.
ΔE = 2×(-210) + 1×(-311) − 1×(-327) − 1×(-355) = -49 ± 20 kJ/mol

MnCl2 + Ni: no products of lower energy found
Tl2O3 + 2 Dy -> 2 Tl + Dy2O3   -1462 ± 13 kJ/mol
Si3N4 + Zn3N2 -> 3 ZnSiN2   -257 ± 40 kJ/mol
Ga2O3 + Ni: no products of lower energy found
3 CdF2 + 2 Dy -> 3 Cd + 2 DyF3   -1283 ± 20 kJ/mol
2 CrF3 + 3 Ca -> 2 Cr + 3 CaF2   -1402 ± 20 kJ/mol

4 CeS2 + Re → 2 Ce2S3 + ReS2   -25 ± 10 kcal/mol
3 IrS2 + 4 Tm → 3 Ir + 2 Tm2S3   -450 ± 10 kcal/mol
V2O5 + 5 Be → 2 V + 5 BeO   -355 ± 5 kcal/mol
5 HgCl2 + 2 Ta → 5 Hg + 2 TaCl5   -142 ± 8 kcal/mol
Nb2O5 + 5 Ba → 2 Nb + 5 BaO   -202 ± 5 kcal/mol
PmCl3 + Ti: no products of lower energy found
2 Ga2S3 + Pb → 2 GaS + PbGa2S4   -3 ± 9 kcal/mol
Tc2O7 + BeO: no products of lower energy found
EuBr3 + CsBr: no products of lower energy found
3 HfS2 + 4 Eu → 4 EuS + Hf2S + HfS   -253 ± 10 kcal/mol

BiI3 + Dy -> Bi + DyI3   -103 ± 2 kcal/mol
BaF2 + Rh: no products of lower energy found
SnSe + PbSe: no products of lower energy found

SnI2 + Bi: no products of lower energy found
2 EuCl3 + Tm → 2 EuCl2 + TmCl2   -520 ± 17 kJ/mol
BaBr2 + Ag: no products of lower energy found
NiO + Al2O3 → NiAl2O4   -2 ± 11 kJ/mol